# Crystal structure (calculated, ±3 kJ/mol per atom)

KFe4P3O12
Space group Pnnm (No. 58), 80 atoms in the conventional cell
Cell: a = 9.737 Å, b = 16.406 Å, c = 6.220 Å
K ×4 at 0.2973 0.9667 0.0000
Fe ×4 at 0.0405 0.9060 0.5000
Fe ×4 at 0.4857 0.8622 0.5000
Fe ×8 at 0.7537 0.7957 0.2486
P ×4 at 0.0462 0.8345 0.0000
P ×4 at 0.4607 0.7837 0.0000
P ×4 at 0.7123 0.9627 0.5000
O ×4 at 0.8888 0.8209 0.0000
O ×4 at 0.6175 0.7762 0.0000
O ×8 at 0.0916 0.8798 0.1994
O ×4 at 0.8981 0.8046 0.5000
O ×4 at 0.1178 0.7476 0.0000
O ×4 at 0.3568 0.9552 0.5000
O ×8 at 0.6676 0.9107 0.3031
O ×8 at 0.4049 0.8232 0.7960
O ×4 at 0.8679 0.9775 0.5000
Volume 248.4 Å³ per formula unit, formation energy -4277 kJ/mol